## Crystal structures (calculated, from a machine-learned potential, ±1.2 kcal/mol per atom)

CaMg14Si
Space group P-6m2 (No. 187), 16 atoms in the conventional cell
Cell: a = 6.415 Å, c = 10.290 Å
Ca ×1 at 0.0000 0.0000 0.0000; neighbours 12 Mg at 3.21–3.30 Å
Mg ×3 at 0.0107 0.5053 0.0000; neighbours 10 Mg at 3.10–3.31 Å, 2 Ca at 3.21 Å
Mg ×3 at 0.9897 0.4949 0.5000; neighbours 10 Mg at 3.06–3.31 Å
Mg ×6 at 0.1646 0.8354 0.2665; neighbours 1 Si at 3.02 Å, 10 Mg at 3.06–3.30 Å, 1 Ca at 3.30 Å
Mg ×2 at 0.6667 0.3333 0.2427; neighbours 12 Mg at 3.14–3.22 Å
Si ×1 at 0.0000 0.0000 0.5000; neighbours 6 Mg at 3.02 Å
Volume 366.8 Å³ per formula unit, formation energy 14 kcal/mol
Same arrangement of atoms: KMg14Si

CaMg2Sm
Space group Fm-3m (No. 225), 16 atoms in the conventional cell
Cell: a = 7.777 Å
Ca ×4 at 0.5000 0.0000 0.5000; neighbours 8 Mg at 3.37 Å, 6 Sm at 3.89 Å
Sm ×4 at 0.0000 0.0000 0.5000; neighbours 8 Mg at 3.37 Å, 6 Ca at 3.89 Å
Mg ×8 at 0.7500 0.7500 0.2500; neighbours 4 Sm at 3.37 Å, 4 Ca at 3.37 Å
Volume 117.6 Å³ per formula unit, formation energy -6 kcal/mol
Same arrangement of atoms: PuAu2In, Li2CaSi, Mg2PmSc, PrDyTl2

Ca4MgSn3
Space group I4/mcm (No. 140), 32 atoms in the conventional cell
Cell: a = 12.268 Å, c = 5.963 Å
Ca ×16 at 0.2186 0.0833 0.0000; neighbours 6 Sn at 3.23–3.48 Å, 7 Ca at 3.44–4.06 Å, 2 Mg at 3.90 Å
Mg ×4 at 0.5000 0.0000 0.2500; neighbours 2 Mg at 2.98 Å, 4 Sn at 3.02 Å, 8 Ca at 3.90 Å
Sn ×8 at 0.6516 0.1516 0.0000; neighbours 2 Mg at 3.02 Å, 8 Ca at 3.29–3.48 Å
Sn ×4 at 0.5000 0.5000 0.7500; neighbours 2 Sn at 2.98 Å, 8 Ca at 3.23 Å
Volume 224.4 Å³ per formula unit, formation energy -124 kcal/mol
Same arrangement of atoms: TiV4Si3, Zr4NbGa3, VMo4Si3, Nb4CrSi3

CaMgSn
Space group F-43m (No. 216), 12 atoms in the conventional cell
Cell: a = 6.946 Å
Ca ×4 at 0.0000 0.5000 0.5000; neighbours 4 Mg at 3.01 Å, 6 Sn at 3.47 Å
Mg ×4 at 0.7500 0.7500 0.7500; neighbours 4 Ca at 3.01 Å, 4 Sn at 3.01 Å
Sn ×4 at 0.0000 0.5000 0.0000; neighbours 4 Mg at 3.01 Å, 6 Ca at 3.47 Å
Volume 83.8 Å³ per formula unit, formation energy -23 kcal/mol
Same arrangement of atoms: LiAgTe, HfMnTl, MnIrGa, NiZnSb

CaMg6Sn
Space group Amm2 (No. 38), 16 atoms in the conventional cell
Cell: a = 5.118 Å, b = 6.591 Å, c = 11.575 Å
Ca ×2 at 0.5000 0.5000 0.3234; neighbours 2 Sn at 3.18 Å, 10 Mg at 3.29–3.35 Å
Mg ×4 at 0.5000 0.2454 0.0771; neighbours 8 Mg at 3.11–3.43 Å, 2 Sn at 3.21 Å, 2 Ca at 3.31–3.35 Å
Mg ×2 at 0.5000 0.0000 0.3388; neighbours 10 Mg at 3.17–3.43 Å, 2 Ca at 3.30 Å
Mg ×4 at 0.0000 0.7600 0.4241; neighbours 8 Mg at 3.11–3.43 Å, 1 Sn at 3.16 Å, 2 Ca at 3.29 Å
Mg ×2 at 0.0000 0.0000 0.1753; neighbours 10 Mg at 3.18–3.37 Å, 2 Sn at 3.30 Å
Sn ×2 at 0.0000 0.5000 0.1601; neighbours 8 Mg at 3.16–3.30 Å, 2 Ca at 3.18 Å
Volume 195.2 Å³ per formula unit, formation energy -14 kcal/mol

CaMg6Sn
Space group Amm2 (No. 38), 16 atoms in the conventional cell
Cell: a = 5.188 Å, b = 6.344 Å, c = 11.795 Å
Ca ×2 at 0.5000 0.0000 0.1746; neighbours 2 Sn at 3.18 Å, 10 Mg at 3.25–3.38 Å
Mg ×4 at 0.5000 0.2505 0.4210; neighbours 8 Mg at 3.17–3.23 Å, 2 Sn at 3.26–3.44 Å, 2 Ca at 3.31–3.38 Å
Mg ×4 at 0.0000 0.7493 0.0759; neighbours 8 Mg at 3.16–3.51 Å, 2 Sn at 3.20 Å, 2 Ca at 3.26 Å
Mg ×2 at 0.0000 0.0000 0.3409; neighbours 10 Mg at 3.18–3.51 Å, 2 Ca at 3.25 Å
Mg ×2 at 0.0000 0.5000 0.3285; neighbours 10 Mg at 3.18–3.37 Å, 2 Sn at 3.25 Å
Sn ×2 at 0.5000 0.5000 0.1622; neighbours 2 Ca at 3.18 Å, 10 Mg at 3.20–3.44 Å
Volume 194.1 Å³ per formula unit, formation energy -16 kcal/mol

CaMg14Sn
Space group P-6m2 (No. 187), 16 atoms in the conventional cell
Cell: a = 6.480 Å, c = 10.420 Å
Ca ×1 at 0.6667 0.3333 0.0000; neighbours 12 Mg at 3.24–3.30 Å
Mg ×3 at 0.6760 0.8380 0.0000; neighbours 10 Mg at 3.15–3.33 Å, 2 Ca at 3.24 Å
Mg ×3 at 0.6588 0.8294 0.5000; neighbours 10 Mg at 3.14–3.32 Å, 2 Sn at 3.24 Å
Mg ×6 at 0.8353 0.1647 0.2592; neighbours 10 Mg at 3.14–3.28 Å, 1 Sn at 3.14 Å, 1 Ca at 3.30 Å
Mg ×2 at 0.3333 0.6667 0.2437; neighbours 12 Mg at 3.19–3.24 Å
Sn ×1 at 0.6667 0.3333 0.5000; neighbours 12 Mg at 3.14–3.24 Å
Volume 378.9 Å³ per formula unit, formation energy -6 kcal/mol
Same arrangement of atoms: Mg14VCo, Mg14WAl, Mg14CeAl, Mg14VNi

CaMgSn
Space group Pnma (No. 62), 12 atoms in the conventional cell
Cell: a = 7.820 Å, b = 4.673 Å, c = 8.706 Å
Ca ×4 at 0.9805 0.2500 0.3171; neighbours 5 Sn at 3.25–3.36 Å, 6 Mg at 3.45–3.67 Å, 4 Ca at 3.96–4.08 Å
Mg ×4 at 0.3558 0.2500 0.5630; neighbours 4 Sn at 2.90–2.99 Å, 2 Mg at 3.43 Å, 6 Ca at 3.45–3.67 Å
Sn ×4 at 0.2330 0.2500 0.8835; neighbours 4 Mg at 2.90–2.99 Å, 5 Ca at 3.25–3.36 Å
Volume 79.5 Å³ per formula unit, formation energy -44 kcal/mol

* * *

## Crystal structures (±5 kJ/mol per atom)

### Ca16Mg3Sn13
Space group Amm2 (No. 38), 64 atoms in the conventional cell
Cell: a = 17.374 Å, b = 17.358 Å, c = 5.963 Å
Ca ×8 at 0.3979 0.1826 0.7456; neighbours 7 Sn at 3.19–3.92 Å, 7 Ca at 3.55–4.04 Å, 1 Mg at 3.93 Å
Ca ×8 at 0.9009 0.1830 0.2533; neighbours 6 Sn at 3.22–3.50 Å, 7 Ca at 3.44–4.02 Å, 2 Mg at 3.90 Å
Ca ×8 at 0.6849 0.3997 0.7474; neighbours 6 Sn at 3.20–3.53 Å, 7 Ca at 3.48–4.03 Å, 1 Mg at 3.94 Å
Ca ×8 at 0.1804 0.3993 0.2540; neighbours 6 Sn at 3.21–3.51 Å, 7 Ca at 3.50–4.04 Å, 2 Mg at 3.88 Å
Mg ×2 at 0.0000 0.5000 0.0064; neighbours 2 Mg at 2.98 Å, 4 Sn at 3.02–3.05 Å, 8 Ca at 3.88–3.92 Å
Mg ×2 at 0.5000 0.5000 0.9935; neighbours 6 Sn at 2.98–3.05 Å, 8 Ca at 3.93 Å
Mg ×2 at 0.0000 0.5000 0.5060; neighbours 2 Mg at 2.98 Å, 4 Sn at 3.02–3.05 Å, 8 Ca at 3.89 Å
Sn ×4 at 0.6522 0.5000 0.2419; neighbours 1 Mg at 3.03 Å, 1 Sn at 3.04 Å, 8 Ca at 3.29–3.53 Å
Sn ×4 at 0.1531 0.0000 0.2576; neighbours 2 Mg at 3.05 Å, 8 Ca at 3.31–3.51 Å
Sn ×4 at 0.5000 0.1533 0.2445; neighbours 1 Mg at 3.05 Å, 1 Sn at 3.05 Å, 8 Ca at 3.34–3.51 Å
Sn ×4 at 0.0000 0.1513 0.7562; neighbours 2 Mg at 3.02 Å, 8 Ca at 3.26–3.50 Å
Sn ×8 at 0.7505 0.2497 0.4999; neighbours 2 Sn at 2.98 Å, 8 Ca at 3.19–3.24 Å
Sn ×2 at 0.5000 0.0000 0.9931; neighbours 2 Mg at 2.98 Å, 4 Sn at 3.04–3.05 Å, 4 Ca at 3.92 Å
Volume 899.2 Å³ per formula unit, formation energy -2060 kJ/mol

### SrCaMg6
Space group P4/mmm (No. 123), 8 atoms in the conventional cell
Cell: a = 6.859 Å, c = 4.834 Å
Sr ×1 at 0.5000 0.5000 0.5000; neighbours 12 Mg at 3.43–3.47 Å, 2 Sr at 4.83 Å
Ca ×1 at 0.0000 0.0000 0.5000; neighbours 12 Mg at 3.38–3.43 Å
Mg ×2 at 0.0000 0.5000 0.5000; neighbours 8 Mg at 3.42 Å, 2 Sr at 3.43 Å, 2 Ca at 3.43 Å
Mg ×4 at 0.7565 0.7565 0.0000; neighbours 8 Mg at 3.34–3.52 Å, 2 Ca at 3.38 Å, 2 Sr at 3.47 Å
Volume 227.4 Å³ per formula unit, formation energy 4 kJ/mol
Same arrangement of atoms: LiMg6Hf, CaMg6Mo, NaMg6Y, Mg6YNb

### SrCaMg2
Space group Cm (No. 8), 8 atoms in the conventional cell
Cell: a = 12.813 Å, b = 3.854 Å, c = 5.946 Å, β = 111.97 °
Sr ×2 at 0.7683 0.0000 0.2895; neighbours 7 Mg at 3.56–3.73 Å, 2 Sr at 3.85 Å, 4 Ca at 3.86–4.00 Å
Ca ×2 at 0.9780 0.0000 0.9554; neighbours 7 Mg at 3.56–3.77 Å, 2 Ca at 3.85 Å, 4 Sr at 3.86–4.00 Å
Mg ×2 at 0.7258 0.5000 0.7585; neighbours 2 Mg at 3.11 Å, 4 Sr at 3.56–3.59 Å, 3 Ca at 3.56–3.77 Å
Mg ×2 at 0.0268 0.5000 0.4967; neighbours 2 Mg at 3.11 Å, 4 Ca at 3.58–3.60 Å, 3 Sr at 3.63–3.73 Å
Volume 136.1 Å³ per formula unit, formation energy -9 kJ/mol

### SrCaMg6
Space group Amm2 (No. 38), 16 atoms in the conventional cell
Cell: a = 5.281 Å, b = 7.344 Å, c = 11.676 Å
Sr ×2 at 0.0000 0.5000 0.1055; neighbours 12 Mg at 3.44–3.68 Å, 2 Ca at 4.30 Å
Ca ×2 at 0.5000 0.5000 0.3963; neighbours 12 Mg at 3.43–3.68 Å, 2 Sr at 4.30 Å
Mg ×4 at 0.5000 0.2114 0.1633; neighbours 6 Mg at 3.10–3.33 Å, 2 Ca at 3.45–3.48 Å, 2 Sr at 3.45 Å
Mg ×2 at 0.5000 0.5000 0.9123; neighbours 6 Mg at 3.19–3.30 Å, 2 Sr at 3.47 Å, 2 Ca at 3.68 Å
Mg ×4 at 0.0000 0.2879 0.8375; neighbours 6 Mg at 3.11–3.34 Å, 2 Sr at 3.44–3.50 Å, 2 Ca at 3.45 Å
Mg ×2 at 0.0000 0.5000 0.5841; neighbours 6 Mg at 3.20–3.34 Å, 2 Ca at 3.43 Å, 2 Sr at 3.68 Å
Volume 226.4 Å³ per formula unit, formation energy -18 kJ/mol